Polymorphs of NaAlSi3O8 (calculated, machine-learned potential, ±2 kcal/mol)

a) P-1, 163.9 Å³ per formula unit, energy above the lowest 0.0 kcal/mol; a = 7.149 Å, b = 7.405 Å, c = 7.687 Å, α = 115.2 °, β = 107.4 °, γ = 100.5 °
   Na: 7 O at 2.35–3.00 Å
   Al: 4 O at 1.73–1.75 Å
   Si: 4 O at 1.59–1.64 Å
   O: 1 to 2 Si at 1.59–1.64 Å, 0 to 1 Al at 1.73–1.75 Å, 0 to 2 Na at 2.35–3.00 Å
b) P-1, 161.5 Å³ per formula unit, energy above the lowest 180.9 kcal/mol; a = 6.964 Å, b = 7.096 Å, c = 7.108 Å, α = 78.9 °, β = 70.4 °, γ = 80.8 °
   Na: 7 O at 2.25–2.96 Å
   Al: 4 O at 1.76–1.78 Å
   Si: 3 to 4 O at 1.59–1.67 Å, 0 to 1 Si at 2.32 Å
   O: 0 to 2 Si at 1.59–1.67 Å, 0 to 1 Al at 1.76–1.78 Å, 0 to 2 Na at 2.25–2.96 Å, 0 to 1 O at 1.48 Å
c) P-1, 163.8 Å³ per formula unit, energy above the lowest 1.3 kcal/mol; a = 7.040 Å, b = 7.606 Å, c = 7.638 Å, α = 116.0 °, β = 100.2 °, γ = 107.2 °
   Na: 7 O at 2.30–2.83 Å
   Al: 4 O at 1.73–1.75 Å
   Si: 4 O at 1.58–1.64 Å
   O: 1 to 2 Si at 1.58–1.64 Å, 0 to 1 Al at 1.73–1.75 Å, 0 to 2 Na at 2.30–2.83 Å
d) Pc, 168.8 Å³ per formula unit, energy above the lowest 1.2 kcal/mol; a = 8.180 Å, b = 4.783 Å, c = 11.681 Å, β = 132.4 °
   Na: 5 O at 2.30–2.67 Å
   Al: 4 O at 1.72–1.75 Å
   Si: 4 O at 1.58–1.64 Å
   O: 1 to 2 Si at 1.58–1.64 Å, 0 to 1 Al at 1.72–1.75 Å, 0 to 1 Na at 2.30–2.67 Å
e) P-1, 165.8 Å³ per formula unit, energy above the lowest 1.8 kcal/mol; a = 7.021 Å, b = 7.600 Å, c = 7.659 Å, α = 114.8 °, β = 99.8 °, γ = 107.8 °
   Na: 6 O at 2.34–2.96 Å
   Al: 4 O at 1.71–1.76 Å
   Si: 4 O at 1.58–1.64 Å
   O: 1 to 2 Si at 1.58–1.64 Å, 0 to 1 Al at 1.71–1.76 Å, 0 to 1 Na at 2.34–2.96 Å